Mixtures of solids and their lowest-energy products at 0 K (computed, from a machine-learned potential)

EuTe + Rb2Te: no products of lower energy found

NbBr5 + TcBr4: no products of lower energy found

GeI2 + MgI2: no products of lower energy found

Ho2S3 + Y2S3: no products of lower energy found

2 GaI3 + 3 Cd -> 2 Ga + 3 CdI2
Formation energies (kJ/mol): GaI3 -224.8; Cd 0.0; Ga 0.0; CdI2 -205.5.
ΔE = 2×(0.0) + 3×(-205.5) − 2×(-224.8) − 3×(0.0) ≈ -167 ± 20 kJ/mol

DyBr3 + Tl: no products of lower energy found